## Relaxed crystal structures (computed, from a machine-learned potential, ±0.03 eV per atom)

### Mg6YCO8
Space group P1 (No. 1), 16 atoms in the conventional cell
Cell: a = 4.091 Å, b = 4.099 Å, c = 10.693 Å, α = 90.59 °, β = 91.01 °, γ = 90.76 °
Y ×1 at 0.0067 0.9856 0.9882
Mg ×1 at 0.5078 0.4911 0.0862
Mg ×1 at 0.5075 0.5174 0.4740
Mg ×1 at 0.9492 0.4862 0.7062
Mg ×1 at 0.0162 0.4882 0.2706
Mg ×1 at 0.3820 0.0066 0.6575
Mg ×1 at 0.5272 0.9967 0.2727
C ×1 at 0.9501 0.1309 0.5237
O ×1 at 0.0025 0.9775 0.7848
O ×1 at 0.0240 0.9870 0.2462
O ×1 at 0.4588 0.5113 0.6691
O ×1 at 0.5151 0.4972 0.2717
O ×1 at 0.0063 0.4872 0.0515
O ×1 at 0.0090 0.4298 0.4613
O ×1 at 0.5097 0.9899 0.0548
O ×1 at 0.6279 0.0174 0.4815
Volume 179.3 Å³ per formula unit, formation energy -41.05 eV per formula unit

### Mg14ZnCO16
Space group P4mm (No. 99), 32 atoms in the conventional cell
Cell: a = 8.514 Å, c = 4.137 Å
Mg ×2 at 0.5000 0.0000 0.0028
Mg ×4 at 0.5000 0.7486 0.5019
Mg ×4 at 0.0000 0.7362 0.5048
Mg ×4 at 0.7532 0.7532 0.0014
Zn ×1 at 0.5000 0.5000 0.0020
C ×1 at 0.0000 0.0000 0.0693
O ×4 at 0.7506 0.5000 0.0020
O ×4 at 0.7351 0.0000 0.0015
O ×4 at 0.7538 0.7538 0.5019
O ×1 at 0.5000 0.5000 0.5020
O ×2 at 0.5000 0.0000 0.5023
O ×1 at 0.0000 0.0000 0.3617
Volume 299.9 Å³ per formula unit, formation energy -88.47 eV per formula unit
Same arrangement of atoms: Mg14NiCO16

### Mg6ZnCO8
Space group Amm2 (No. 38), 32 atoms in the conventional cell
Cell: a = 8.867 Å, b = 5.870 Å, c = 5.830 Å
Mg ×2 at 0.5000 0.0000 0.4939
Mg ×2 at 0.0000 0.0000 0.4828
Mg ×8 at 0.7418 0.7505 0.7448
Zn ×2 at 0.5000 0.0000 0.9950
C ×2 at 0.0000 0.0000 0.9525
O ×4 at 0.7298 0.0000 0.9958
O ×4 at 0.7592 0.0000 0.4932
O ×4 at 0.5000 0.7505 0.7445
O ×4 at 0.0000 0.8156 0.8146
Volume 151.7 Å³ per formula unit, formation energy -39.53 eV per formula unit

### Mg6ZnCO8
Space group Amm2 (No. 38), 32 atoms in the conventional cell
Cell: a = 8.888 Å, b = 5.841 Å, c = 5.809 Å
Mg ×2 at 0.5000 0.5000 0.4933
Mg ×2 at 0.5000 0.5000 0.9942
Mg ×8 at 0.7419 0.2495 0.2440
Zn ×2 at 0.0000 0.5000 0.4773
C ×2 at 0.0000 0.5000 0.9578
O ×4 at 0.7577 0.5000 0.4927
O ×4 at 0.7264 0.5000 0.9949
O ×4 at 0.0000 0.6836 0.8194
O ×4 at 0.5000 0.2495 0.2438
Volume 150.8 Å³ per formula unit, formation energy -39.71 eV per formula unit